## Polymorphs of TiH2N2OF4 (computed, machine-learned potential, ±1.5 kcal/mol)

A) P1, 132.0 Å³ per formula unit, relative energy 58.5 kcal/mol
   Ti: 0 to 2 O at 1.81–2.08 Å, 4 to 5 F at 1.73–1.94 Å
   H: 1 N at 1.02 Å
   N: 0 to 4 H at 1.02 Å, 0 to 1 O at 1.07–1.15 Å, 0 to 1 N at 1.10 Å
   O: 0 to 2 Ti at 1.81–2.08 Å, 0 to 1 N at 1.07–1.15 Å
   F: 1 to 2 Ti at 1.73–1.94 Å

B) P1, 129.2 Å³ per formula unit, relative energy 0.0 kcal/mol
   Ti: 0 to 1 O at 1.80–2.50 Å, 5 F at 1.73–2.25 Å, 0 to 1 N at 2.42 Å
   H: 1 N at 1.01 Å
   N: 0 to 4 H at 1.01 Å, 0 to 1 O at 1.15–1.17 Å, 0 to 1 N at 1.10–1.13 Å, 0 to 1 Ti at 2.42 Å
   O: 0 to 1 N at 1.15–1.17 Å, 0 to 2 Ti at 1.80–2.50 Å
   F: 1 to 2 Ti at 1.73–2.25 Å


## Polymorphs of MgTiH6O2F6 (±2 kcal/mol)

A) P1, 162.8 Å³ per formula unit, energy above the lowest 7.7 kcal/mol; a = 5.621 Å, b = 5.705 Å, c = 5.813 Å, α = 87.4 °, β = 61.5 °, γ = 83.9 °
   Mg: 4 F at 1.89–1.94 Å, 1 O at 2.08 Å
   Ti: 6 F at 2.00–2.26 Å
   H: 0 to 1 O at 0.99–1.03 Å, 0 to 1 F at 0.98 Å
   O: 2 to 3 H at 0.99–1.03 Å, 0 to 1 Mg at 2.08 Å
   F: 0 to 1 H at 0.98 Å, 1 Ti at 2.00–2.26 Å, 0 to 1 Mg at 1.89–1.94 Å
B) P1, 168.0 Å³ per formula unit, energy above the lowest 0.0 kcal/mol; a = 5.296 Å, b = 5.709 Å, c = 6.304 Å, α = 92.4 °, β = 113.8 °, γ = 103.0 °
   Mg: 4 F at 1.88–1.99 Å, 1 O at 2.17 Å
   Ti: 6 F at 2.02–2.21 Å
   H: 0 to 1 F at 0.97–1.04 Å, 0 to 1 O at 0.97 Å
   O: 2 H at 0.97 Å, 0 to 1 Mg at 2.17 Å
   F: 0 to 1 Mg at 1.88–1.99 Å, 1 Ti at 2.02–2.21 Å, 0 to 1 H at 0.97–1.04 Å


## Hydrides of Ti (±1.2 kcal/mol per atom of the compound)

compound: TiH, Ti4H5, Ti2H3, Ti4H7, TiH2
H per Ti: 1.00, 1.25, 1.50, 1.75, 2.00
formation energy per Ti (kcal/mol): -18, -21, -26, -30, -34
formation energy per H (kcal/mol): -18, -17, -17, -17, -17

8 TiH + H2 -> 2 Ti4H5: -31 ± 20 kcal/mol, or -15 per H
2 Ti4H7 + H2 -> 8 TiH2: -33 ± 30 kcal/mol, or -17 per H


## Crystal structures (±1.2 kcal/mol per atom)

TiH
Space group I-4m2 (No. 119), 4 atoms in the conventional cell
Cell: a = 3.300 Å, c = 3.585 Å
Ti ×2; neighbours 4 H at 1.88 Å
H ×2; neighbours 4 Ti at 1.88 Å
Volume 19.5 Å³ per formula unit, formation energy -15 kcal/mol

Ni12La18O41
Space group P1 (No. 1), 71 atoms in the conventional cell
Cell: a = 7.692 Å, b = 11.750 Å, c = 11.755 Å, α = 118.02 °, β = 99.01 °, γ = 98.94 °
La: neighbours 9 to 12 O at 2.30–3.15 Å
Ni: neighbours 4 to 6 O at 1.85–2.19 Å
O: neighbours 0 to 2 Ni at 1.85–2.19 Å, 4 to 5 La at 2.30–3.15 Å
Volume 893.8 Å³ per formula unit, formation energy -4597 kcal/mol


## Crystal structures (±0.05 eV/atom)

### TiH10N3F5
Space group P1 (No. 1), 38 atoms in the conventional cell
Cell: a = 6.178 Å, b = 6.312 Å, c = 10.362 Å, α = 87.29 °, β = 81.79 °, γ = 75.40 °
Ti ×1; neighbours 1 H at 1.71 Å, 5 F at 1.85–2.71 Å, 1 N at 2.07 Å
Ti ×1; neighbours 1 H at 1.75 Å, 4 F at 1.83–2.02 Å, 1 N at 2.07 Å
H ×1; neighbours 1 N at 1.03 Å
H ×1; neighbours 1 N at 1.02 Å
H ×1; neighbours 1 N at 1.03 Å
H ×1; neighbours 1 N at 1.04 Å
H ×1; neighbours 1 N at 1.03 Å
H ×1; neighbours 1 N at 1.02 Å
H ×1; neighbours 1 N at 1.04 Å
H ×1; neighbours 1 F at 0.99 Å
H ×1; neighbours 1 N at 1.02 Å
H ×1; neighbours 1 N at 1.02 Å
H ×1; neighbours 1 N at 1.03 Å
H ×1; neighbours 1 N at 1.03 Å
H ×1; neighbours 1 N at 1.03 Å
H ×1; neighbours 1 N at 1.03 Å
H ×1; neighbours 1 Ti at 1.75 Å
H ×1; neighbours 1 F at 0.97 Å
H ×1; neighbours 1 N at 1.02 Å
H ×1; neighbours 1 N at 1.02 Å
H ×1; neighbours 1 N at 1.03 Å
H ×1; neighbours 1 Ti at 1.71 Å
N ×1; neighbours 4 H at 1.02–1.04 Å
N ×1; neighbours 1 Ti at 2.07 Å
N ×1; neighbours 4 H at 1.02–1.04 Å
N ×1; neighbours 4 H at 1.02 Å
N ×1; neighbours 1 Ti at 2.07 Å
N ×1; neighbours 4 H at 1.02 Å
F ×1; neighbours 1 Ti at 1.89 Å
F ×1; neighbours 1 H at 0.99 Å, 1 Ti at 2.71 Å
F ×1; neighbours 1 Ti at 2.01 Å
F ×1; neighbours 1 Ti at 1.85 Å
F ×1; neighbours 1 Ti at 2.02 Å
F ×1; neighbours 1 Ti at 1.86 Å
F ×1; neighbours 1 Ti at 1.88 Å
F ×1; neighbours 1 Ti at 1.92 Å
F ×1; neighbours 1 H at 0.97 Å
F ×1; neighbours 1 Ti at 1.83 Å
Volume 193.5 Å³ per formula unit, formation energy -1.030 eV/atom

### TiH8N2F6
Space group P-1 (No. 2), 17 atoms in the conventional cell
Cell: a = 4.665 Å, b = 5.768 Å, c = 5.897 Å, α = 62.29 °, β = 89.52 °, γ = 89.77 °
Ti ×1; neighbours 6 F at 1.85–1.88 Å
H ×2; neighbours 1 N at 1.02 Å
H ×2; neighbours 1 N at 1.02 Å
H ×2; neighbours 1 N at 1.02 Å
H ×2; neighbours 1 N at 1.02 Å
N ×2; neighbours 4 H at 1.02 Å
F ×2; neighbours 1 Ti at 1.88 Å
F ×2; neighbours 1 Ti at 1.86 Å
F ×2; neighbours 1 Ti at 1.85 Å
Volume 140.5 Å³ per formula unit, formation energy -1.740 eV/atom

### TiH12N3F7
Space group P1 (No. 1), 23 atoms in the conventional cell
Cell: a = 6.599 Å, b = 6.862 Å, c = 7.345 Å, α = 101.30 °, β = 101.80 °, γ = 111.24 °
Ti ×1; neighbours 1 N at 1.69 Å, 3 F at 1.85–1.92 Å
H ×1
H ×1; neighbours 1 F at 0.94 Å
H ×1; neighbours 1 H at 0.74 Å
H ×1; neighbours 1 N at 1.03 Å
H ×1; neighbours 1 N at 1.02 Å
H ×1; neighbours 1 N at 1.03 Å
H ×1; neighbours 1 N at 1.05 Å
H ×1; neighbours 1 N at 1.01 Å
H ×1; neighbours 1 F at 0.95 Å
H ×1; neighbours 1 H at 0.74 Å
H ×1; neighbours 1 F at 0.93 Å
H ×1
N ×1; neighbours 1 H at 1.03 Å, 1 F at 1.43 Å, 1 N at 1.43 Å
N ×1; neighbours 3 H at 1.02–1.05 Å, 1 N at 1.43 Å
N ×1; neighbours 1 H at 1.01 Å, 1 Ti at 1.69 Å
F ×1; neighbours 1 Ti at 1.85 Å
F ×1; neighbours 1 H at 0.95 Å
F ×1; neighbours 1 H at 0.94 Å
F ×1; neighbours 1 H at 0.93 Å
F ×1; neighbours 1 Ti at 1.92 Å
F ×1; neighbours 1 Ti at 1.85 Å
F ×1; neighbours 1 N at 1.43 Å
Volume 289.9 Å³ per formula unit, formation energy -1.022 eV/atom

### TiH8N2F6
Space group P-3m1 (No. 164), 17 atoms in the conventional cell
Cell: a = 5.684 Å, c = 4.975 Å
Ti ×1; neighbours 6 F at 1.87 Å
H ×6; neighbours 1 N at 1.02 Å
H ×2; neighbours 1 N at 1.02 Å
N ×2; neighbours 4 H at 1.02 Å
F ×6; neighbours 1 Ti at 1.87 Å
Volume 139.2 Å³ per formula unit, formation energy -1.733 eV/atom


## Polymorphs of TiHPO5 (±7 meV/atom)

1) P-1, 82.8 Å³ per formula unit, energy above the lowest 7 meV/atom; a = 5.073 Å, b = 5.099 Å, c = 7.274 Å, α = 108.2 °, β = 109.8 °, γ = 92.8 °
   Ti: 6 O at 1.89–1.99 Å
   P: 4 O at 1.52–1.54 Å
   H: 1 O at 0.98 Å
   O: 0 to 1 H at 0.98 Å, 1 to 2 Ti at 1.89–1.99 Å, 0 to 1 P at 1.52–1.54 Å

2) P2_1, 84.0 Å³ per formula unit, energy above the lowest 0 meV/atom; a = 7.340 Å, b = 6.967 Å, c = 7.398 Å, β = 117.4 °
   Ti: 6 O at 1.78–2.33 Å
   P: 4 O at 1.52 Å
   H: 1 O at 0.98 Å
   O: 0 to 2 H at 0.98 Å, 1 to 2 Ti at 1.78–2.33 Å, 0 to 1 P at 1.52 Å

3) P1, 95.9 Å³ per formula unit, energy above the lowest 599 meV/atom; a = 4.973 Å, b = 5.159 Å, c = 8.046 Å, α = 104.2 °, β = 94.2 °, γ = 104.4 °
   Ti: 6 O at 1.85–2.03 Å
   P: 1 H at 1.38 Å, 3 O at 1.52 Å
   H: 1 P at 1.38 Å
   O: 0 to 1 O at 1.45–1.47 Å, 1 to 2 Ti at 1.85–2.03 Å, 0 to 1 P at 1.52 Å


## Polymorphs of LiTiH6O2F6

A) P1, 152.2 Å³ per formula unit, relative energy 32 meV/atom
   Li: 3 F at 1.80–1.82 Å, 1 O at 1.97 Å
   Ti: 6 F at 1.83–2.12 Å
   H: 0 to 1 O at 0.98–1.02 Å, 0 to 1 F at 1.00 Å
   O: 2 to 3 H at 0.98–1.02 Å, 0 to 1 Li at 1.97 Å
   F: 0 to 1 H at 1.00 Å, 1 Ti at 1.83–2.12 Å, 0 to 1 Li at 1.80–1.82 Å

B) P-1, 152.7 Å³ per formula unit, relative energy 0 meV/atom
   Li: 4 F at 1.94 Å, 2 O at 2.47 Å
   Ti: 6 F at 1.91–2.01 Å
   H: 1 O at 1.02 Å
   O: 3 H at 1.02 Å, 1 Li at 2.47 Å
   F: 1 Ti at 1.91–2.01 Å, 0 to 1 Li at 1.94 Å

C) P1, 208.3 Å³ per formula unit, relative energy 13 meV/atom
   Li: 5 F at 1.93–2.08 Å
   Ti: 6 F at 1.88–2.00 Å
   H: 1 O at 1.00–1.02 Å
   O: 3 H at 1.00–1.02 Å
   F: 0 to 1 Li at 1.93–2.08 Å, 1 Ti at 1.88–2.00 Å


## Polymorphs of Na2Ti2H2Si2O9

1) P-1, 210.1 Å³ per formula unit, energy above the lowest 1 meV/atom; a = 5.328 Å, b = 7.007 Å, c = 11.424 Å, α = 94.1 °, β = 98.9 °, γ = 91.0 °
   Na: 7 O at 2.26–2.81 Å, 0 to 1 H at 2.37 Å
   Ti: 5 to 6 O at 1.77–2.18 Å, 0 to 1 Ti at 2.86 Å
   Si: 4 O at 1.59–1.67 Å
   H: 0 to 1 Na at 2.37 Å
   O: 0 to 2 Si at 1.59–1.67 Å, 0 to 2 Ti at 1.77–2.18 Å, 1 to 2 Na at 2.26–2.81 Å

2) P1, 210.3 Å³ per formula unit, energy above the lowest 0 meV/atom; a = 8.718 Å, b = 8.850 Å, c = 11.497 Å, α = 92.4 °, β = 99.2 °, γ = 105.4 °
   Na: 0 to 1 H at 2.38 Å, 7 O at 2.25–2.99 Å
   Ti: 5 to 6 O at 1.76–2.21 Å, 0 to 1 Ti at 2.85 Å
   Si: 4 O at 1.59–1.67 Å
   H: 0 to 1 Na at 2.38 Å
   O: 0 to 2 Si at 1.59–1.67 Å, 1 to 2 Na at 2.25–2.99 Å, 0 to 2 Ti at 1.76–2.21 Å